Relaxed crystal structures (computed, ±0.03 eV/atom)

Ba3Y2Cl12
Space group P2_1/c (No. 14), 68 atoms in the conventional cell
Cell: a = 10.542 Å, b = 12.764 Å, c = 16.802 Å, β = 117.33 °
Ba ×4 at 0.3867 0.2012 0.9976; neighbours 9 Cl at 3.09–3.57 Å
Ba ×4 at 0.7255 0.0743 0.3915; neighbours 9 Cl at 3.08–3.40 Å
Ba ×4 at 0.9552 0.3490 0.6040; neighbours 9 Cl at 3.07–3.54 Å
Y ×4 at 0.6326 0.4280 0.3466; neighbours 7 Cl at 2.60–2.86 Å
Y ×4 at 0.0807 0.5508 0.8262; neighbours 6 Cl at 2.57–2.66 Å
Cl ×4 at 0.8379 0.5733 0.4650; neighbours 1 Y at 2.85 Å, 3 Ba at 3.07–3.54 Å
Cl ×4 at 0.2843 0.6819 0.9266; neighbours 1 Y at 2.63 Å, 3 Ba at 3.16–3.44 Å
Cl ×4 at 0.5156 0.7576 0.1486; neighbours 1 Y at 2.70 Å, 2 Ba at 3.11–3.29 Å
Cl ×4 at 0.1228 0.9170 0.7437; neighbours 1 Y at 2.57 Å, 2 Ba at 3.15–3.33 Å
Cl ×4 at 0.5238 0.0961 0.1870; neighbours 1 Y at 2.60 Å, 2 Ba at 3.11–3.13 Å
Cl ×4 at 0.8455 0.2973 0.4010; neighbours 1 Y at 2.60 Å, 2 Ba at 3.09–3.13 Å
Cl ×4 at 0.0317 0.1125 0.5689; neighbours 1 Y at 2.66 Å, 3 Ba at 3.25–3.33 Å
Cl ×4 at 0.2131 0.4800 0.7381; neighbours 2 Y at 2.62–2.86 Å, 1 Ba at 3.10 Å
Cl ×4 at 0.0813 0.1935 0.7826; neighbours 1 Y at 2.59 Å, 2 Ba at 3.32–3.57 Å
Cl ×4 at 0.2346 0.4162 0.9533; neighbours 1 Y at 2.64 Å, 2 Ba at 3.09–3.17 Å
Cl ×4 at 0.5230 0.8847 0.3259; neighbours 1 Y at 2.65 Å, 2 Ba at 3.08–3.55 Å
Cl ×4 at 0.6411 0.4360 0.5116; neighbours 1 Y at 2.73 Å, 3 Ba at 3.12–3.40 Å
Volume 502.2 Å³ per formula unit, formation energy −2.791 eV/atom

Ba3Y2Cl12
Space group C2/c (No. 15), 68 atoms in the conventional cell
Cell: a = 10.330 Å, b = 14.762 Å, c = 14.459 Å, β = 108.88 °
Ba ×8 at 0.6629 0.8810 0.0618; neighbours 8 Cl at 3.08–3.29 Å
Ba ×4 at 0.5000 0.6256 0.2500; neighbours 8 Cl at 3.05–3.18 Å
Y ×8 at 0.7994 0.8602 0.4035; neighbours 7 Cl at 2.62–2.88 Å
Cl ×8 at 0.4024 0.7595 0.0681; neighbours 2 Y at 2.70–2.88 Å, 2 Ba at 3.18–3.26 Å
Cl ×8 at 0.7354 0.7499 0.2478; neighbours 1 Y at 2.68 Å, 2 Ba at 3.05–3.20 Å
Cl ×8 at 0.8042 0.9743 0.2658; neighbours 1 Y at 2.62 Å, 2 Ba at 3.07–3.15 Å
Cl ×8 at 0.1169 0.0305 0.4465; neighbours 1 Y at 2.62 Å, 2 Ba at 3.05–3.20 Å
Cl ×8 at 0.4252 0.9769 0.1089; neighbours 1 Y at 2.85 Å, 2 Ba at 3.10–3.14 Å
Cl ×8 at 0.4429 0.2969 0.0792; neighbours 1 Y at 2.76 Å, 2 Ba at 3.08–3.29 Å
Volume 521.6 Å³ per formula unit, formation energy −2.772 eV/atom

BaYCl5
Space group C2/c (No. 15), 28 atoms in the conventional cell
Cell: a = 11.575 Å, b = 8.206 Å, c = 10.344 Å, β = 112.36 °
Ba ×4 at 0.5000 0.0383 0.7500; neighbours 7 Cl at 3.02–3.27 Å
Y ×4 at 0.5000 0.5000 0.0000; neighbours 6 Cl at 2.57–2.66 Å
Cl ×8 at 0.7765 0.1091 0.8756; neighbours 1 Y at 2.57 Å, 1 Ba at 3.02 Å
Cl ×8 at 0.4248 0.8033 0.4977; neighbours 1 Y at 2.63 Å, 2 Ba at 3.09–3.27 Å
Cl ×4 at 0.5000 0.4250 0.7500; neighbours 2 Y at 2.66 Å, 1 Ba at 3.17 Å
Volume 227.2 Å³ per formula unit, formation energy −2.728 eV/atom

Ba3Y2Cl12
Space group P2_1/c (No. 14), 68 atoms in the conventional cell
Cell: a = 12.402 Å, b = 12.350 Å, c = 17.549 Å, β = 134.93 °
Ba ×4 at 0.2621 0.2268 0.3041; neighbours 9 Cl at 3.01–3.41 Å
Ba ×4 at 0.1312 0.6022 0.1759; neighbours 10 Cl at 3.01–4.00 Å
Ba ×4 at 0.8315 0.9928 0.0239; neighbours 10 Cl at 3.03–4.06 Å
Y ×4 at 0.2689 0.8564 0.4563; neighbours 6 Cl at 2.56–2.68 Å
Y ×4 at 0.4716 0.1836 0.6668; neighbours 7 Cl at 2.58–3.08 Å
Cl ×4 at 0.4540 0.7695 0.4461; neighbours 2 Y at 2.65–2.77 Å, 2 Ba at 3.13–4.00 Å
Cl ×4 at 0.1026 0.1167 0.0943; neighbours 3 Ba at 3.01–3.05 Å
Cl ×4 at 0.2747 0.4581 0.3659; neighbours 3 Ba at 3.01–3.04 Å
Cl ×4 at 0.9105 0.4074 0.0236; neighbours 1 Y at 2.57 Å, 2 Ba at 3.16–3.18 Å
Cl ×4 at 0.7701 0.1651 0.8162; neighbours 1 Y at 2.63 Å, 3 Ba at 3.09–4.06 Å
Cl ×4 at 0.7246 0.6133 0.8327; neighbours 1 Y at 2.59 Å, 2 Ba at 3.20–3.27 Å
Cl ×4 at 0.4944 0.9814 0.6129; neighbours 2 Y at 2.63–2.75 Å, 1 Ba at 3.41 Å
Cl ×4 at 0.1381 0.9943 0.3039; neighbours 1 Y at 2.56 Å, 3 Ba at 3.26–3.84 Å
Cl ×4 at 0.4052 0.7034 0.6080; neighbours 2 Y at 2.68–3.08 Å, 2 Ba at 3.34 Å
Cl ×4 at 0.4954 0.3911 0.6876; neighbours 1 Y at 2.58 Å, 2 Ba at 3.25–3.39 Å
Cl ×4 at 0.1989 0.2282 0.4595; neighbours 1 Y at 2.76 Å, 3 Ba at 3.33 Å
Cl ×4 at 0.0833 0.7045 0.3209; neighbours 1 Y at 2.59 Å, 3 Ba at 3.16–3.36 Å
Volume 475.7 Å³ per formula unit, formation energy −2.801 eV/atom

Ba2YCl7
Space group P2_1/c (No. 14), 40 atoms in the conventional cell
Cell: a = 6.454 Å, b = 10.389 Å, c = 16.982 Å, β = 105.82 °
Ba ×4 at 0.3499 0.6320 0.5703; neighbours 10 Cl at 3.02–3.78 Å
Ba ×4 at 0.0393 0.6505 0.2906; neighbours 8 Cl at 3.00–3.61 Å
Y ×4 at 0.3807 0.0842 0.6058; neighbours 7 Cl at 2.62–2.87 Å
Cl ×4 at 0.1299 0.0502 0.9266; neighbours 4 Ba at 3.05–3.45 Å
Cl ×4 at 0.2156 0.8713 0.6452; neighbours 1 Y at 2.62 Å, 2 Ba at 3.00–3.02 Å
Cl ×4 at 0.6174 0.8825 0.5538; neighbours 2 Y at 2.73–2.87 Å, 1 Ba at 3.18 Å
Cl ×4 at 0.6984 0.8570 0.2439; neighbours 1 Y at 2.80 Å, 3 Ba at 3.02–3.61 Å
Cl ×4 at 0.2499 0.9230 0.2768; neighbours 1 Y at 2.66 Å, 3 Ba at 3.04–3.78 Å
Cl ×4 at 0.5162 0.6631 0.3916; neighbours 1 Y at 2.71 Å, 3 Ba at 3.09–3.50 Å
Cl ×4 at 0.0187 0.8201 0.4410; neighbours 1 Y at 2.67 Å, 2 Ba at 3.14–3.26 Å
Volume 273.9 Å³ per formula unit, formation energy −2.838 eV/atom

BaYCl5
Space group P2_1/c (No. 14), 56 atoms in the conventional cell
Cell: a = 7.145 Å, b = 23.255 Å, c = 11.629 Å, β = 123.42 °
Ba ×4 at 0.6714 0.5429 0.7663; neighbours 10 Cl at 3.14–4.06 Å
Ba ×4 at 0.1915 0.2577 0.5084; neighbours 8 Cl at 3.08–3.37 Å
Y ×4 at 0.6558 0.3738 0.9410; neighbours 6 Cl at 2.58–2.70 Å
Y ×4 at 0.8958 0.1073 0.1097; neighbours 6 Cl at 2.55–2.70 Å
Cl ×4 at 0.9140 0.1305 0.9017; neighbours 1 Y at 2.55 Å, 2 Ba at 3.08–4.06 Å
Cl ×4 at 0.4840 0.3560 0.4746; neighbours 1 Y at 2.60 Å, 2 Ba at 3.26–3.34 Å
Cl ×4 at 0.4553 0.1423 0.5671; neighbours 1 Y at 2.58 Å, 2 Ba at 3.13–3.44 Å
Cl ×4 at 0.6809 0.9335 0.7594; neighbours 2 Y at 2.64–2.70 Å, 1 Ba at 3.47 Å
Cl ×4 at 0.1347 0.5869 0.1780; neighbours 2 Y at 2.64–2.70 Å, 1 Ba at 3.24 Å
Cl ×4 at 0.0540 0.3418 0.1395; neighbours 1 Y at 2.60 Å, 2 Ba at 3.14–3.21 Å
Cl ×4 at 0.6427 0.2769 0.8206; neighbours 1 Y at 2.63 Å, 2 Ba at 3.30–3.37 Å
Cl ×4 at 0.0879 0.2047 0.2284; neighbours 1 Y at 2.61 Å, 2 Ba at 3.15 Å
Cl ×4 at 0.2058 0.9763 0.4499; neighbours 1 Y at 2.62 Å, 2 Ba at 3.22–3.30 Å
Cl ×4 at 0.2375 0.5031 0.4620; neighbours 1 Y at 2.57 Å, 2 Ba at 3.24–3.30 Å
Volume 201.6 Å³ per formula unit, formation energy −2.757 eV/atom


Relaxed crystal structures (±3 kJ/mol per atom)

### Ba2CoCu2SmO7
Space group Pmmm (No. 47), 13 atoms in the conventional cell
Cell: a = 3.848 Å, b = 3.899 Å, c = 11.589 Å
Ba ×2 at 0.0000 0.0000 0.1849; neighbours 10 O at 2.76–2.93 Å
Sm ×1 at 0.0000 0.0000 0.5000; neighbours 8 O at 2.42–2.44 Å
Co ×1 at 0.5000 0.5000 0.0000; neighbours 4 O at 1.78–1.95 Å
Cu ×2 at 0.5000 0.5000 0.3567; neighbours 5 O at 1.93–2.35 Å
O ×2 at 0.0000 0.5000 0.3737; neighbours 2 Cu at 1.93 Å, 2 Sm at 2.44 Å, 2 Ba at 2.93 Å
O ×2 at 0.5000 0.5000 0.1537; neighbours 1 Co at 1.78 Å, 1 Cu at 2.35 Å, 4 Ba at 2.76 Å
O ×2 at 0.5000 0.0000 0.3739; neighbours 2 Cu at 1.96 Å, 2 Sm at 2.42 Å, 2 Ba at 2.92 Å
O ×1 at 0.5000 0.0000 0.0000; neighbours 2 Co at 1.95 Å, 4 Ba at 2.88 Å
Volume 173.9 Å³ per formula unit, formation energy -2733 kJ/mol

---

### BaCoCuSmO6
Space group P4mm (No. 99), 10 atoms in the conventional cell
Cell: a = 3.870 Å, c = 7.596 Å
Ba ×1 at 0.5000 0.5000 0.5021; neighbours 12 O at 2.74–2.88 Å
Sm ×1 at 0.5000 0.5000 0.9996; neighbours 12 O at 2.55–2.74 Å
Co ×1 at 0.0000 0.0000 0.2454; neighbours 6 O at 1.78–1.94 Å
Cu ×1 at 0.0000 0.0000 0.7549; neighbours 6 O at 1.94–2.08 Å
O ×2 at 0.5000 0.0000 0.7810; neighbours 2 Cu at 1.95 Å, 2 Sm at 2.55 Å, 2 Ba at 2.87 Å
O ×2 at 0.5000 0.0000 0.2219; neighbours 2 Co at 1.94 Å, 2 Sm at 2.57 Å, 2 Ba at 2.88 Å
O ×1 at 0.0000 0.0000 0.4814; neighbours 1 Co at 1.79 Å, 1 Cu at 2.08 Å, 4 Ba at 2.74 Å
O ×1 at 0.0000 0.0000 0.0108; neighbours 1 Co at 1.78 Å, 1 Cu at 1.94 Å, 4 Sm at 2.74 Å
Volume 113.8 Å³ per formula unit, formation energy -1949 kJ/mol

---

### Ba4Sr4CoCu7O24
Space group Cm (No. 8), 80 atoms in the conventional cell
Cell: a = 11.002 Å, b = 10.998 Å, c = 7.774 Å, β = 90.09 °
Ba ×4 at 0.5002 0.7508 0.2489; neighbours 12 O at 2.74–2.82 Å
Ba ×2 at 0.2513 0.0000 0.2483; neighbours 12 O at 2.79–2.82 Å
Ba ×2 at 0.7490 0.0000 0.7511; neighbours 12 O at 2.73–2.81 Å
Sr ×4 at 0.5000 0.7519 0.7521; neighbours 12 O at 2.66–2.77 Å
Sr ×2 at 0.2513 0.0000 0.7513; neighbours 12 O at 2.67–2.74 Å
Sr ×2 at 0.7482 0.0000 0.2475; neighbours 12 O at 2.67–2.79 Å
Co ×2 at 0.9997 0.0000 0.5030; neighbours 6 O at 1.88–1.90 Å
Cu ×4 at 0.7500 0.2498 0.9996; neighbours 6 O at 1.94 Å
Cu ×2 at 0.9999 0.0000 0.0005; neighbours 6 O at 1.94–2.00 Å
Cu ×4 at 0.7500 0.2499 0.5001; neighbours 6 O at 1.94–2.01 Å
Cu ×2 at 0.5001 0.0000 0.9997; neighbours 6 O at 1.94 Å
Cu ×2 at 0.5002 0.0000 0.5002; neighbours 6 O at 1.94 Å
O ×4 at 0.3749 0.8750 0.9878; neighbours 2 Cu at 1.95 Å, 2 Sr at 2.66 Å, 2 Ba at 2.80 Å
O ×4 at 0.1247 0.1245 0.9879; neighbours 2 Cu at 1.94 Å, 2 Sr at 2.68 Å, 2 Ba at 2.81 Å
O ×4 at 0.3746 0.8745 0.5128; neighbours 2 Cu at 1.94 Å, 2 Sr at 2.68 Å, 2 Ba at 2.82 Å
O ×4 at 0.1215 0.1210 0.5077; neighbours 1 Co at 1.89 Å, 1 Cu at 2.01 Å, 2 Sr at 2.72–2.73 Å, 2 Ba at 2.80 Å
O ×4 at 0.6245 0.1255 0.9965; neighbours 2 Cu at 1.94 Å, 2 Sr at 2.70–2.75 Å, 2 Ba at 2.73–2.75 Å
O ×4 at 0.3757 0.3750 0.9978; neighbours 2 Cu at 1.94 Å, 2 Sr at 2.73–2.76 Å, 2 Ba at 2.74–2.76 Å
O ×4 at 0.6249 0.1260 0.5038; neighbours 2 Cu at 1.94 Å, 2 Sr at 2.72–2.78 Å, 2 Ba at 2.73–2.76 Å
O ×4 at 0.3794 0.3785 0.5031; neighbours 1 Co at 1.88 Å, 1 Cu at 2.01 Å, 2 Sr at 2.75–2.79 Å, 2 Ba at 2.75–2.78 Å
O ×4 at 0.2502 0.7551 0.7491; neighbours 2 Cu at 1.94 Å, 3 Sr at 2.69–2.75 Å, 1 Ba at 2.81 Å
O ×2 at 0.0026 0.0000 0.7445; neighbours 1 Co at 1.88 Å, 1 Cu at 1.99 Å, 3 Sr at 2.74–2.77 Å, 1 Ba at 2.79 Å
O ×4 at 0.7503 0.2445 0.2506; neighbours 2 Cu at 1.94 Å, 1 Sr at 2.69 Å, 3 Ba at 2.75–2.81 Å
O ×2 at 0.9969 0.0000 0.2583; neighbours 1 Co at 1.90 Å, 1 Cu at 2.00 Å, 1 Sr at 2.74 Å, 3 Ba at 2.76–2.80 Å
O ×2 at 0.4952 0.0000 0.7499; neighbours 2 Cu at 1.94 Å, 3 Sr at 2.68–2.73 Å, 1 Ba at 2.79 Å
O ×2 at 0.5051 0.0000 0.2502; neighbours 2 Cu at 1.94 Å, 1 Sr at 2.67 Å, 3 Ba at 2.74–2.79 Å
Volume 470.3 Å³ per formula unit, formation energy -5769 kJ/mol